# Crystal structures (computed, ±1.2 kcal/mol per atom)

Ba5Sn9Bi6
Space group P6_3/mmc (No. 194), 40 atoms in the conventional cell
Cell: a = 7.252 Å, c = 27.757 Å
Ba ×4 at 0.6667 0.3333 0.0563; neighbours 3 Sn at 3.60 Å, 9 Bi at 3.63–3.67 Å, 6 Ba at 5.05–5.23 Å
Ba ×4 at 0.0000 0.0000 0.6581; neighbours 9 Sn at 3.53–3.65 Å, 3 Bi at 3.61 Å, 7 Ba at 4.90–5.10 Å
Ba ×2 at 0.6667 0.3333 0.2500; neighbours 12 Sn at 3.64–3.67 Å, 6 Ba at 4.90 Å
Sn ×6 at 0.3893 0.1946 0.7500; neighbours 6 Sn at 3.02–3.24 Å, 4 Ba at 3.53–3.64 Å
Sn ×12 at 0.0564 0.5282 0.1514; neighbours 4 Sn at 3.01–3.24 Å, 2 Bi at 3.38 Å, 4 Ba at 3.60–3.67 Å
Bi ×12 at 0.3322 0.1661 0.5519; neighbours 2 Sn at 3.38 Å, 6 Bi at 3.56–3.64 Å, 4 Ba at 3.61–3.67 Å
Volume 632.1 Å³ per formula unit, formation energy -267 kcal/mol

---

BaSrBi3
Space group Pnna (No. 52), 20 atoms in the conventional cell
Cell: a = 15.664 Å, b = 6.861 Å, c = 6.685 Å
Ba ×4 at 0.2500 0.5000 0.0550; neighbours 10 Bi at 3.52–4.21 Å, 4 Ba at 4.31–5.33 Å, 4 Sr at 4.46–4.74 Å
Sr ×4 at 0.4996 0.7500 0.2500; neighbours 8 Bi at 3.39–3.57 Å, 4 Ba at 4.46–4.74 Å, 4 Sr at 4.79 Å
Bi ×4 at 0.0642 0.7500 0.2500; neighbours 2 Bi at 3.32 Å, 4 Sr at 3.49–3.57 Å, 2 Ba at 3.62 Å
Bi ×8 at 0.3484 0.5566 0.5741; neighbours 3 Bi at 3.18–3.55 Å, 2 Sr at 3.39–3.47 Å, 4 Ba at 3.52–4.21 Å
Volume 179.6 Å³ per formula unit, formation energy -102 kcal/mol

---

Ba2ZnBi2
Space group Ibam (No. 72), 20 atoms in the conventional cell
Cell: a = 7.247 Å, b = 14.284 Å, c = 7.050 Å
Ba ×8 at 0.7933 0.1355 0.0000; neighbours 2 Zn at 3.37 Å, 6 Bi at 3.58–3.67 Å, 9 Ba at 4.63–5.24 Å
Zn ×4 at 0.0000 0.5000 0.2500; neighbours 4 Bi at 2.84 Å, 4 Ba at 3.37 Å
Bi ×8 at 0.7891 0.3861 0.0000; neighbours 2 Zn at 2.84 Å, 6 Ba at 3.58–3.67 Å
Volume 182.4 Å³ per formula unit, formation energy -108 kcal/mol

---

BaZnBi2
Space group Imm2 (No. 44), 16 atoms in the conventional cell
Cell: a = 4.630 Å, b = 23.027 Å, c = 4.657 Å
Ba ×4 at 0.0000 0.6204 0.0044; neighbours 8 Bi at 3.54–3.64 Å, 4 Zn at 3.78 Å, 4 Ba at 4.63–4.66 Å
Zn ×4 at 0.0000 0.7501 0.5049; neighbours 4 Bi at 2.85 Å, 4 Ba at 3.78 Å
Bi ×2 at 0.0000 0.0000 0.4632; neighbours 4 Bi at 3.13–3.44 Å, 4 Ba at 3.62 Å
Bi ×4 at 0.0000 0.8220 0.0045; neighbours 4 Zn at 2.85 Å, 4 Ba at 3.54 Å
Bi ×2 at 0.5000 0.0000 0.0100; neighbours 4 Bi at 3.13–3.44 Å, 4 Ba at 3.60–3.64 Å
Volume 124.1 Å³ per formula unit, formation energy -60 kcal/mol